## Crystal structures (computed, ±0.05 eV/atom)

### Zr3Fe8Al
Space group R3m (No. 160), 36 atoms in the conventional cell
Cell: a = 4.924 Å, c = 24.122 Å
Zr ×3; neighbours 12 Fe at 2.89–2.92 Å, 4 Zr at 3.05–3.07 Å
Zr ×3; neighbours 12 Fe at 2.85–2.99 Å, 1 Al at 2.97 Å, 3 Zr at 3.05 Å
Zr ×3; neighbours 12 Fe at 2.81–2.91 Å, 3 Al at 2.98 Å, 1 Zr at 3.07 Å
Al ×3; neighbours 12 Fe at 2.83–2.90 Å, 4 Zr at 2.97 Å
Fe ×9; neighbours 6 Fe at 2.43–2.48 Å, 4 Zr at 2.81–2.92 Å, 2 Al at 2.90 Å
Fe ×9; neighbours 6 Fe at 2.45–2.48 Å, 1 Al at 2.83 Å, 5 Zr at 2.89–2.99 Å
Fe ×3; neighbours 6 Fe at 2.43–2.45 Å, 3 Zr at 2.88 Å, 3 Al at 2.88 Å
Fe ×3; neighbours 6 Fe at 2.48 Å, 6 Zr at 2.89 Å
Volume 168.8 Å³ per formula unit, formation energy -0.256 eV/atom

### Zr2Fe3Al
Space group P6_3/mmc (No. 194), 12 atoms in the conventional cell
Cell: a = 5.039 Å, c = 8.221 Å
Zr ×4; neighbours 9 Fe at 2.94 Å, 3 Al at 2.96 Å, 4 Zr at 3.04–3.10 Å
Al ×2; neighbours 6 Fe at 2.54 Å, 6 Zr at 2.96 Å
Fe ×6; neighbours 4 Fe at 2.45–2.59 Å, 2 Al at 2.54 Å, 6 Zr at 2.94 Å
Volume 90.4 Å³ per formula unit, formation energy -0.379 eV/atom

### ZrFeAl
Space group Amm2 (No. 38), 24 atoms in the conventional cell
Cell: a = 8.389 Å, b = 5.146 Å, c = 8.833 Å
Zr ×4; neighbours 5 Fe at 2.92–3.05 Å, 7 Al at 2.98–3.06 Å, 4 Zr at 3.14–3.27 Å
Zr ×4; neighbours 5 Al at 2.92–3.06 Å, 7 Fe at 2.93–3.07 Å, 4 Zr at 2.99–3.14 Å
Al ×4; neighbours 4 Fe at 2.53–2.59 Å, 2 Al at 2.68 Å, 6 Zr at 2.92–3.06 Å
Al ×4; neighbours 2 Fe at 2.50–2.61 Å, 4 Al at 2.52–2.68 Å, 6 Zr at 3.02–3.06 Å
Fe ×2; neighbours 6 Al at 2.50–2.61 Å, 6 Zr at 3.05–3.07 Å
Fe ×4; neighbours 4 Fe at 2.46–2.68 Å, 2 Al at 2.53 Å, 6 Zr at 2.92–3.00 Å
Fe ×2; neighbours 4 Fe at 2.47–2.64 Å, 2 Al at 2.54 Å, 6 Zr at 2.95–2.98 Å
Volume 47.7 Å³ per formula unit, formation energy -0.424 eV/atom

### ZrFe4Al8
Space group I4/mmm (No. 139), 26 atoms in the conventional cell
Cell: a = 8.585 Å, c = 4.972 Å
Zr ×2; neighbours 12 Al at 2.90–3.10 Å, 8 Fe at 3.28 Å
Al ×8; neighbours 4 Fe at 2.59 Å, 5 Al at 2.69–2.81 Å, 1 Zr at 2.90 Å
Al ×8; neighbours 4 Fe at 2.50 Å, 6 Al at 2.63–2.81 Å, 2 Zr at 3.10 Å
Fe ×8; neighbours 2 Fe at 2.49 Å, 8 Al at 2.50–2.59 Å, 2 Zr at 3.28 Å
Volume 183.2 Å³ per formula unit, formation energy -0.384 eV/atom

### ZrFe6Al6
Space group Immm (No. 71), 26 atoms in the conventional cell
Cell: a = 4.948 Å, b = 8.438 Å, c = 8.527 Å
Zr ×2; neighbours 8 Al at 2.83–2.94 Å, 12 Fe at 3.19–3.24 Å
Al ×4; neighbours 6 Fe at 2.57 Å, 3 Al at 2.67–2.82 Å, 1 Zr at 2.93 Å
Al ×4; neighbours 6 Fe at 2.57–2.60 Å, 3 Al at 2.78–3.02 Å, 1 Zr at 2.83 Å
Al ×4; neighbours 6 Fe at 2.51–2.56 Å, 4 Al at 2.82–3.02 Å, 2 Zr at 2.94 Å
Fe ×8; neighbours 4 Fe at 2.47 Å, 6 Al at 2.51–2.57 Å, 2 Zr at 3.24 Å
Fe ×4; neighbours 4 Fe at 2.47 Å, 6 Al at 2.56–2.60 Å, 2 Zr at 3.19 Å
Volume 178.0 Å³ per formula unit, formation energy -0.349 eV/atom

### Li2AlGaH4Si2O10
Space group P2_1 (No. 4), 40 atoms in the conventional cell
Cell: a = 8.131 Å, b = 4.970 Å, c = 10.518 Å, β = 90.08 °
Li ×2; neighbours 4 O at 1.91–1.97 Å
Li ×2; neighbours 4 O at 1.91–1.95 Å
Al ×2; neighbours 4 O at 1.73–1.77 Å
Ga ×2; neighbours 4 O at 1.81–1.84 Å
Si ×2; neighbours 4 O at 1.61–1.63 Å
Si ×2; neighbours 4 O at 1.62–1.63 Å
H ×2; neighbours 1 O at 0.97 Å
H ×2; neighbours 1 O at 0.97 Å
H ×2; neighbours 1 O at 0.97 Å
H ×2; neighbours 1 O at 0.97 Å
O ×2; neighbours 2 H at 0.97 Å, 1 Li at 1.95 Å
O ×2; neighbours 2 H at 0.97 Å, 1 Li at 1.94 Å
O ×2; neighbours 1 Si at 1.62 Å, 1 Ga at 1.82 Å, 1 Li at 1.92 Å
O ×2; neighbours 1 Si at 1.62 Å, 1 Al at 1.75 Å, 1 Li at 1.94 Å
O ×2; neighbours 1 Si at 1.63 Å, 1 Ga at 1.83 Å, 1 Li at 1.91 Å
O ×2; neighbours 1 Si at 1.63 Å, 1 Al at 1.75 Å, 1 Li at 1.91 Å
O ×2; neighbours 1 Si at 1.62 Å, 1 Ga at 1.81 Å
O ×2; neighbours 1 Si at 1.61 Å, 1 Al at 1.73 Å
O ×2; neighbours 1 Si at 1.62 Å, 1 Ga at 1.84 Å, 1 Li at 1.95 Å
O ×2; neighbours 1 Si at 1.63 Å, 1 Al at 1.77 Å, 1 Li at 1.97 Å
Volume 212.5 Å³ per formula unit, formation energy -2.413 eV/atom

### HoAlGa
Space group P-6m2 (No. 187), 3 atoms in the conventional cell
Cell: a = 4.409 Å, c = 3.506 Å
Ho ×1; neighbours 6 Al at 3.09 Å, 6 Ga at 3.09 Å, 8 Ho at 3.51–4.41 Å
Al ×1; neighbours 3 Ga at 2.55 Å, 6 Ho at 3.09 Å
Ga ×1; neighbours 3 Al at 2.55 Å, 6 Ho at 3.09 Å
Volume 59.0 Å³ per formula unit, formation energy -0.658 eV/atom

### Ir2AlGa
Space group Cmmm (No. 65), 8 atoms in the conventional cell
Cell: a = 4.419 Å, b = 7.989 Å, c = 4.087 Å
Al ×2; neighbours 4 Ir at 2.45 Å, 4 Ga at 3.01 Å
Ga ×2; neighbours 6 Ir at 2.59–2.64 Å, 4 Al at 3.01 Å
Ir ×4; neighbours 2 Al at 2.45 Å, 3 Ir at 2.56–2.70 Å, 3 Ga at 2.59–2.64 Å
Volume 72.2 Å³ per formula unit, formation energy -0.053 eV/atom